## Crystal structures (computed, machine-learned potential, ±0.05 eV per atom)

### BaCu2GeS4
Space group P3_121 (No. 152), 24 atoms in the conventional cell
Cell: a = 6.196 Å, c = 15.442 Å
Ba ×3 at 0.4372 0.4372 0.5000
Cu ×6 at 0.3393 0.4112 0.7439
Ge ×3 at 0.7127 0.0000 0.3333
S ×6 at 0.7616 0.6693 0.3295
S ×6 at 0.9611 0.4775 0.5532
Volume 171.1 Å³ per formula unit, formation energy -8.25 eV per formula unit
Same arrangement of atoms: Li2SrSiO4, BaCu2SnS4, Li2EuSiO4

---

### BaCu2GeSe4
Space group P3_121 (No. 152), 24 atoms in the conventional cell
Cell: a = 6.481 Å, c = 16.182 Å
Ba ×3 at 0.4523 0.0000 0.3333
Cu ×6 at 0.0767 0.4197 0.4222
Ge ×3 at 0.0000 0.2853 0.1667
Se ×6 at 0.5243 0.0333 0.9477
Se ×6 at 0.8983 0.6655 0.8381
Volume 196.2 Å³ per formula unit, formation energy -7.27 eV per formula unit
Same arrangement of atoms: SrCu2SnS4

---

### Ba7Cu3H17
Space group P31c (No. 159), 54 atoms in the conventional cell
Cell: a = 11.641 Å, c = 7.419 Å
Ba ×6 at 0.8770 0.1486 0.6749
Ba ×6 at 0.4558 0.5593 0.5294
Ba ×2 at 0.6667 0.3333 0.5109
Cu ×6 at 0.6584 0.8408 0.7620
H ×6 at 0.5938 0.9257 0.8481
H ×6 at 0.6516 0.8289 0.5398
H ×6 at 0.5962 0.6921 0.8522
H ×6 at 0.8173 0.9155 0.8282
H ×6 at 0.8770 0.3750 0.6878
H ×2 at 0.6667 0.3333 0.1777
H ×2 at 0.6667 0.3333 0.8651
Volume 435.3 Å³ per formula unit, formation energy -13.04 eV per formula unit